Crystal structure (calculated, from a machine-learned potential, ±0.03 eV/atom)

MgCo2Fe4O8
Space group F-43m (No. 216), 60 atoms in the conventional cell
Cell: a = 8.865 Å
Mg ×4 at 0.7500 0.2500 0.7500; neighbours 4 O at 1.82 Å
Fe ×16 at 0.8954 0.8954 0.1046; neighbours 6 O at 1.99–2.36 Å, 3 Fe at 2.62 Å
Co ×4 at 0.7500 0.2500 0.2500; neighbours 4 O at 2.02 Å
Co ×4 at 0.0000 0.5000 0.0000; neighbours 4 O at 2.02 Å
O ×16 at 0.6314 0.1314 0.8686; neighbours 1 Mg at 1.82 Å, 1 Co at 2.02 Å, 3 Fe at 2.36 Å
O ×16 at 0.6184 0.6184 0.8816; neighbours 3 Fe at 1.99 Å, 1 Co at 2.02 Å
Volume 174.2 Å³ per formula unit, formation energy -1.138 eV/atom

Crystal structures (±5 kJ/mol per atom)

### AuCdSn
Space group F-43m (No. 216), 12 atoms in the conventional cell
Cell: a = 6.458 Å
Cd ×4 at 0.2500 0.2500 0.7500; neighbours 4 Au at 2.80 Å, 6 Sn at 3.23 Å
Sn ×4 at 0.7500 0.7500 0.2500; neighbours 4 Au at 2.80 Å, 6 Cd at 3.23 Å
Au ×4 at 0.5000 0.0000 0.5000; neighbours 4 Sn at 2.80 Å, 4 Cd at 2.80 Å
Volume 67.3 Å³ per formula unit, formation energy -53 kJ/mol

---

### LiIrSn4
Space group I4/mcm (No. 140), 24 atoms in the conventional cell
Cell: a = 6.537 Å, c = 11.295 Å
Li ×4 at 0.5000 0.5000 0.0000; neighbours 2 Ir at 2.82 Å, 8 Sn at 2.89 Å
Sn ×16 at 0.1579 0.3421 0.3662; neighbours 2 Ir at 2.79 Å, 2 Li at 2.89 Å, 5 Sn at 2.92–3.34 Å
Ir ×4 at 0.5000 0.5000 0.2500; neighbours 8 Sn at 2.79 Å, 2 Li at 2.82 Å
Volume 120.7 Å³ per formula unit, formation energy -197 kJ/mol

---

### MgFe6O6F6
Space group P1 (No. 1), 19 atoms in the conventional cell
Cell: a = 4.905 Å, b = 5.493 Å, c = 7.886 Å, α = 84.34 °, β = 86.09 °, γ = 84.24 °
Mg ×1 at 0.0042 0.9981 0.5028; neighbours 2 O at 1.92 Å, 4 F at 1.98–2.05 Å
Fe ×1 at 0.4969 0.4960 0.0092; neighbours 4 O at 1.97–2.06 Å, 2 F at 1.97–2.00 Å
Fe ×1 at 0.4742 0.1731 0.3467; neighbours 3 O at 1.95–2.12 Å, 3 F at 2.11–2.21 Å
Fe ×1 at 0.5297 0.8150 0.6625; neighbours 3 O at 1.89–2.03 Å, 3 F at 2.07 Å
Fe ×1 at 0.0626 0.3651 0.7280; neighbours 3 O at 1.80–1.97 Å, 2 F at 2.01–2.33 Å
Fe ×1 at 0.9412 0.6211 0.2830; neighbours 3 O at 1.81–2.03 Å, 2 F at 1.99–2.21 Å
Fe ×1 at 0.9998 0.9947 0.0041; neighbours 4 F at 1.93–2.28 Å, 2 O at 2.08 Å
O ×1 at 0.7808 0.6937 0.0823; neighbours 3 Fe at 1.81–2.08 Å
O ×1 at 0.7011 0.5237 0.7719; neighbours 3 Fe at 1.89–2.06 Å
O ×1 at 0.6985 0.8399 0.4362; neighbours 3 Fe at 1.91–2.12 Å, 1 Mg at 1.93 Å
O ×1 at 0.3016 0.1348 0.5944; neighbours 1 Mg at 1.92 Å, 3 Fe at 1.97–2.08 Å
O ×1 at 0.2971 0.4753 0.2350; neighbours 3 Fe at 1.88–1.97 Å
O ×1 at 0.2146 0.2995 0.9306; neighbours 3 Fe at 1.80–2.08 Å
F ×1 at 0.8257 0.3291 0.4305; neighbours 1 Mg at 1.99 Å, 2 Fe at 1.99–2.17 Å
F ×1 at 0.8230 0.0185 0.7421; neighbours 1 Mg at 2.04 Å, 3 Fe at 2.07–2.33 Å
F ×1 at 0.6944 0.1897 0.1078; neighbours 3 Fe at 1.93–2.11 Å
F ×1 at 0.3073 0.8026 0.8947; neighbours 3 Fe at 1.95–2.07 Å
F ×1 at 0.1549 0.9600 0.2661; neighbours 1 Mg at 1.98 Å, 3 Fe at 2.21–2.23 Å
F ×1 at 0.1923 0.6630 0.5888; neighbours 2 Fe at 2.01–2.07 Å, 1 Mg at 2.05 Å
Volume 210.0 Å³ per formula unit, formation energy -3833 kJ/mol